## Crystal structures (calculated, ±6 kJ/mol per atom)

Ti2TcGa
Space group Fm-3m (No. 225), 16 atoms in the conventional cell
Cell: a = 6.240 Å
Ti ×8 at 0.7500 0.7500 0.2500; neighbours 4 Tc at 2.70 Å, 4 Ga at 2.70 Å, 6 Ti at 3.12 Å
Ga ×4 at 0.0000 0.0000 0.0000; neighbours 8 Ti at 2.70 Å, 6 Tc at 3.12 Å
Tc ×4 at 0.0000 0.0000 0.5000; neighbours 8 Ti at 2.70 Å, 6 Ga at 3.12 Å
Volume 60.7 Å³ per formula unit, formation energy -185 kJ/mol

TiTc2Ga
Space group Fm-3m (No. 225), 16 atoms in the conventional cell
Cell: a = 6.133 Å
Ti ×4 at 0.0000 0.5000 0.0000; neighbours 8 Tc at 2.66 Å, 6 Ga at 3.07 Å
Ga ×4 at 0.0000 0.0000 0.0000; neighbours 8 Tc at 2.66 Å, 6 Ti at 3.07 Å
Tc ×8 at 0.2500 0.2500 0.7500; neighbours 4 Ga at 2.66 Å, 4 Ti at 2.66 Å, 6 Tc at 3.07 Å
Volume 57.7 Å³ per formula unit, formation energy -118 kJ/mol

UTc2Ga
Space group Fm-3m (No. 225), 16 atoms in the conventional cell
Cell: a = 6.422 Å
U ×4 at 0.0000 0.0000 0.0000; neighbours 8 Tc at 2.78 Å, 6 Ga at 3.21 Å, 12 U at 4.54 Å
Ga ×4 at 0.5000 0.5000 0.5000; neighbours 8 Tc at 2.78 Å, 6 U at 3.21 Å
Tc ×8 at 0.7500 0.2500 0.2500; neighbours 4 U at 2.78 Å, 4 Ga at 2.78 Å, 6 Tc at 3.21 Å
Volume 66.2 Å³ per formula unit, formation energy -90 kJ/mol